## Crystal structures (calculated, ±1.2 kcal/mol per atom)

CuMo6S8
Space group P1 (No. 1), 30 atoms in the conventional cell
Cell: a = 6.414 Å, b = 6.420 Å, c = 12.836 Å, α = 93.83 °, β = 94.34 °, γ = 93.60 °
Cu ×1 at 0.1149 0.9253 0.9799; neighbours 4 S at 2.29–2.46 Å
Cu ×1 at 0.9572 0.1128 0.4632; neighbours 4 S at 2.30–2.45 Å
Mo ×1 at 0.5965 0.7843 0.2278; neighbours 5 S at 2.40–2.45 Å, 4 Mo at 2.69–2.80 Å
Mo ×1 at 0.5945 0.7895 0.7292; neighbours 5 S at 2.40–2.49 Å, 4 Mo at 2.68–2.81 Å
Mo ×1 at 0.4584 0.5933 0.3943; neighbours 5 S at 2.40–2.48 Å, 4 Mo at 2.69–2.83 Å
Mo ×1 at 0.2171 0.5390 0.2020; neighbours 5 S at 2.39–2.48 Å, 4 Mo at 2.68–2.80 Å
Mo ×1 at 0.4568 0.5974 0.8928; neighbours 5 S at 2.39–2.46 Å, 4 Mo at 2.68–2.81 Å
Mo ×1 at 0.2084 0.5518 0.7018; neighbours 5 S at 2.40–2.46 Å, 4 Mo at 2.70–2.81 Å
Mo ×1 at 0.7864 0.4531 0.2981; neighbours 5 S at 2.40–2.47 Å, 4 Mo at 2.69–2.79 Å
Mo ×1 at 0.5463 0.4008 0.1076; neighbours 5 S at 2.40–2.49 Å, 4 Mo at 2.68–2.80 Å
Mo ×1 at 0.7867 0.4578 0.7985; neighbours 5 S at 2.40–2.46 Å, 4 Mo at 2.69–2.80 Å
Mo ×1 at 0.5391 0.4078 0.6080; neighbours 5 S at 2.39–2.46 Å, 4 Mo at 2.67–2.80 Å
Mo ×1 at 0.4087 0.2079 0.2724; neighbours 5 S at 2.40–2.45 Å, 4 Mo at 2.70–2.83 Å
Mo ×1 at 0.4028 0.2193 0.7716; neighbours 5 S at 2.40–2.46 Å, 4 Mo at 2.67–2.80 Å
S ×1 at 0.2738 0.8593 0.3100; neighbours 4 Mo at 2.39–2.45 Å
S ×1 at 0.2659 0.8730 0.8104; neighbours 4 Mo at 2.40–2.49 Å, 1 Cu at 2.46 Å
S ×1 at 0.3763 0.7273 0.0679; neighbours 4 Mo at 2.40–2.49 Å, 1 Cu at 2.42 Å
S ×1 at 0.7970 0.7940 0.3973; neighbours 1 Cu at 2.31 Å, 3 Mo at 2.44 Å
S ×1 at 0.3762 0.7331 0.5678; neighbours 4 Mo at 2.40–2.46 Å
S ×1 at 0.7970 0.7949 0.8992; neighbours 1 Cu at 2.30 Å, 3 Mo at 2.44 Å
S ×1 at 0.8658 0.6186 0.1367; neighbours 4 Mo at 2.40–2.46 Å
S ×1 at 0.8590 0.6233 0.6367; neighbours 4 Mo at 2.39–2.46 Å
S ×1 at 0.1397 0.3723 0.3650; neighbours 4 Mo at 2.40–2.48 Å, 1 Cu at 2.45 Å
S ×1 at 0.1360 0.3851 0.8632; neighbours 4 Mo at 2.39–2.46 Å
S ×1 at 0.2104 0.1986 0.1019; neighbours 1 Cu at 2.29 Å, 3 Mo at 2.44–2.46 Å
S ×1 at 0.6211 0.2656 0.4356; neighbours 4 Mo at 2.40–2.48 Å, 1 Cu at 2.44 Å
S ×1 at 0.1974 0.2152 0.6017; neighbours 1 Cu at 2.30 Å, 3 Mo at 2.43–2.46 Å
S ×1 at 0.6223 0.2729 0.9320; neighbours 4 Mo at 2.40–2.46 Å
S ×1 at 0.7304 0.1322 0.1898; neighbours 4 Mo at 2.40–2.45 Å
S ×1 at 0.7271 0.1369 0.6909; neighbours 4 Mo at 2.40–2.46 Å
Volume 262.3 Å³ per formula unit, formation energy -247 kcal/mol

MoCuZn
Space group F-43m (No. 216), 12 atoms in the conventional cell
Cell: a = 5.877 Å
Zn ×4 at 0.2500 0.2500 0.2500; neighbours 4 Mo at 2.54 Å, 6 Cu at 2.94 Å
Cu ×4 at 0.2500 0.2500 0.7500; neighbours 4 Mo at 2.54 Å, 6 Zn at 2.94 Å
Mo ×4 at 0.0000 0.0000 0.0000; neighbours 4 Cu at 2.54 Å, 4 Zn at 2.54 Å
Volume 50.7 Å³ per formula unit, formation energy 74 kcal/mol
Same arrangement of atoms: LiAlGe, TiTaAl, LiMgSb, LiInSn

CuN
Space group Fmmm (No. 69), 16 atoms in the conventional cell
Cell: a = 5.083 Å, b = 6.004 Å, c = 6.930 Å
Cu ×8 at 0.0000 0.2500 0.7500; neighbours 2 N at 1.86 Å
N ×8 at 0.5000 0.0000 0.9092; neighbours 1 N at 1.26 Å, 2 Cu at 1.86 Å
Volume 26.4 Å³ per formula unit, formation energy 31 kcal/mol

Cu3N
Space group Pm-3m (No. 221), 4 atoms in the conventional cell
Cell: a = 3.804 Å
Cu ×3 at 0.5000 0.5000 0.0000; neighbours 2 N at 1.90 Å
N ×1 at 0.5000 0.5000 0.5000; neighbours 6 Cu at 1.90 Å
Volume 55.1 Å³ per formula unit, formation energy 21 kcal/mol
Same arrangement of atoms: AlF3, MoF3, TiF3, UO3